Crystal structures (computed, machine-learned potential, ±0.03 eV per atom)

CuAsSe2
Space group R3m (No. 160), 12 atoms in the conventional cell
Cell: a = 4.340 Å, c = 17.025 Å
Cu ×3 at 0.6667 0.3333 0.8428; neighbours 4 Se at 2.45–2.54 Å
As ×3 at 0.3333 0.6667 0.6726; neighbours 4 Se at 2.35–2.55 Å
Se ×3 at 0.0000 0.0000 0.8678; neighbours 1 As at 2.35 Å, 3 Cu at 2.54 Å
Se ×3 at 0.6667 0.3333 0.6991; neighbours 1 Cu at 2.45 Å, 3 As at 2.55 Å
Volume 92.6 Å³ per formula unit, formation energy −0.24 eV per formula unit

MgEu2Se4
Space group Pnma (No. 62), 28 atoms in the conventional cell
Cell: a = 13.257 Å, b = 4.031 Å, c = 14.009 Å
Eu ×4 at 0.6185 0.2500 0.0741; neighbours 6 Se at 2.84–2.94 Å
Eu ×4 at 0.6372 0.2500 0.7036; neighbours 6 Se at 2.79–2.98 Å
Mg ×4 at 0.6100 0.7500 0.4560; neighbours 5 Se at 2.65–2.73 Å
Se ×4 at 0.5052 0.7500 0.6167; neighbours 3 Mg at 2.65–2.73 Å, 2 Eu at 2.93 Å
Se ×4 at 0.5276 0.2500 0.8830; neighbours 4 Eu at 2.86–2.94 Å
Se ×4 at 0.7254 0.2500 0.2497; neighbours 3 Eu at 2.79–2.84 Å
Se ×4 at 0.7640 0.7500 0.0126; neighbours 2 Mg at 2.73 Å, 3 Eu at 2.92–2.98 Å
Volume 187.2 Å³ per formula unit, formation energy −11.37 eV per formula unit

Tl2Sr2O5
Space group Cmc2_1 (No. 36), 36 atoms in the conventional cell
Cell: a = 3.491 Å, b = 11.441 Å, c = 13.804 Å
Sr ×4 at 0.5000 0.0320 0.2637; neighbours 7 O at 2.45–2.68 Å
Sr ×4 at 0.0000 0.2878 0.1112; neighbours 6 O at 2.37–2.54 Å
Tl ×4 at 0.0000 0.0118 0.9980; neighbours 6 O at 2.09–2.49 Å
Tl ×4 at 0.5000 0.2372 0.8916; neighbours 6 O at 2.04–2.51 Å
O ×4 at 0.5000 0.1186 0.4440; neighbours 4 Tl at 2.41–2.51 Å, 2 Sr at 2.54–2.68 Å
O ×4 at 0.0000 0.3392 0.5323; neighbours 3 Tl at 2.13–2.49 Å, 2 Sr at 2.52 Å
O ×4 at 0.0000 0.1827 0.2594; neighbours 1 Tl at 2.04 Å, 3 Sr at 2.37–2.45 Å
O ×4 at 0.5000 0.4040 0.3610; neighbours 3 Tl at 2.12–2.42 Å, 2 Sr at 2.64 Å
O ×4 at 0.0000 0.0569 0.6387; neighbours 1 Tl at 2.09 Å, 4 Sr at 2.52–2.66 Å
Volume 137.8 Å³ per formula unit, formation energy −17.19 eV per formula unit

Crystal structures (±3 kJ/mol per atom)

### Na2Sc4Sn4Si3S9O48
Space group P1 (No. 1), 210 atoms in the conventional cell
Cell: a = 8.547 Å, b = 14.812 Å, c = 22.669 Å, α = 89.71 °, β = 89.85 °, γ = 89.93 °
Na: neighbours 5 to 7 O at 2.24–2.94 Å
Sc: neighbours 6 O at 1.86–2.26 Å
Si: neighbours 4 O at 1.58–1.65 Å
Sn: neighbours 6 O at 1.89–2.20 Å
S: neighbours 4 O at 1.43–1.51 Å
O: neighbours 0 to 1 Si at 1.58–1.65 Å, 0 to 1 Sc at 1.86–2.26 Å, 0 to 1 Na at 2.24–2.94 Å, 0 to 1 Sn at 1.89–2.20 Å, 0 to 1 S at 1.43–1.51 Å
Volume 956.6 Å³ per formula unit, formation energy -14789 kJ/mol

### LiFe8O14F2
Space group P1 (No. 1), 25 atoms in the conventional cell
Cell: a = 5.411 Å, b = 7.166 Å, c = 7.196 Å, α = 82.61 °, β = 70.51 °, γ = 70.59 °
Li ×1 at 0.7354 0.8844 0.8975; neighbours 5 O at 1.82–2.28 Å, 1 F at 2.08 Å
Fe ×1 at 0.5107 0.2523 0.7661; neighbours 5 O at 1.93–2.04 Å, 1 F at 2.02 Å
Fe ×1 at 0.9825 0.4824 0.0180; neighbours 5 O at 1.83–1.90 Å, 1 F at 2.19 Å
Fe ×1 at 0.5056 0.7451 0.7274; neighbours 5 O at 1.88–2.26 Å, 1 F at 2.04 Å
Fe ×1 at 0.4827 0.2476 0.2470; neighbours 5 O at 1.85–1.94 Å, 1 F at 2.14 Å
Fe ×1 at 0.0139 0.4882 0.5231; neighbours 6 O at 1.84–2.26 Å
Fe ×1 at 0.0321 0.0184 0.0136; neighbours 5 O at 1.87–2.13 Å, 1 F at 2.06 Å
Fe ×1 at 0.5067 0.7456 0.2535; neighbours 6 O at 1.82–2.14 Å
Fe ×1 at 0.0195 0.9889 0.5084; neighbours 5 O at 1.90–2.05 Å, 1 F at 2.00 Å
O ×1 at 0.3872 0.0054 0.8370; neighbours 3 Fe at 1.90–2.04 Å, 1 Li at 1.96 Å
O ×1 at 0.8704 0.0841 0.7722; neighbours 1 Li at 1.82 Å, 3 Fe at 1.91–2.13 Å
O ×1 at 0.1441 0.4117 0.7562; neighbours 3 Fe at 1.85–1.98 Å
O ×1 at 0.6461 0.6554 0.9970; neighbours 1 Li at 1.85 Å, 3 Fe at 1.86–2.26 Å
O ×1 at 0.6684 0.4709 0.6641; neighbours 3 Fe at 1.84–1.97 Å
O ×1 at 0.1517 0.2322 0.4238; neighbours 3 Fe at 1.85–2.05 Å
O ×1 at 0.8265 0.2729 0.1089; neighbours 3 Fe at 1.85–1.90 Å
O ×1 at 0.8763 0.7528 0.5935; neighbours 3 Fe at 1.86–2.03 Å, 1 Li at 2.28 Å
O ×1 at 0.3471 0.5010 0.3516; neighbours 3 Fe at 1.84–2.14 Å
O ×1 at 0.3276 0.3426 0.0329; neighbours 3 Fe at 1.83–1.94 Å
O ×1 at 0.3758 0.8215 0.5093; neighbours 3 Fe at 1.82–1.90 Å
O ×1 at 0.8465 0.5886 0.2654; neighbours 3 Fe at 1.83–2.26 Å
O ×1 at 0.1698 0.9044 0.2342; neighbours 3 Fe at 1.84–1.96 Å
O ×1 at 0.6487 0.9890 0.1632; neighbours 3 Fe at 1.85–2.08 Å, 1 Li at 1.99 Å
F ×1 at 0.6506 0.1544 0.4867; neighbours 3 Fe at 2.00–2.14 Å
F ×1 at 0.1311 0.7382 0.9141; neighbours 3 Fe at 2.04–2.19 Å, 1 Li at 2.08 Å
Volume 248.0 Å³ per formula unit, formation energy -3718 kJ/mol

### MgNb2O4F2
Space group P1 (No. 1), 9 atoms in the conventional cell
Cell: a = 5.115 Å, b = 5.377 Å, c = 5.545 Å, α = 93.72 °, β = 115.03 °, γ = 117.78 °
Mg ×1 at 0.1521 0.0735 0.2438; neighbours 2 F at 1.97–2.10 Å, 4 O at 1.99–2.23 Å
Nb ×1 at 0.6160 0.3158 0.8524; neighbours 4 O at 1.91–2.07 Å, 2 F at 2.18–2.20 Å
Nb ×1 at 0.5356 0.7402 0.3397; neighbours 4 O at 1.87–2.05 Å, 2 F at 2.18–2.38 Å
O ×1 at 0.4438 0.9503 0.5410; neighbours 2 Nb at 1.87–2.07 Å, 1 Mg at 2.09 Å
O ×1 at 0.6262 0.4995 0.5687; neighbours 2 Nb at 1.92–1.94 Å, 1 Mg at 2.23 Å
O ×1 at 0.7054 0.6894 0.0915; neighbours 2 Nb at 1.98–2.07 Å, 1 Mg at 1.99 Å
O ×1 at 0.0487 0.3653 0.0931; neighbours 2 Nb at 1.91–2.05 Å, 1 Mg at 2.00 Å
F ×1 at 0.0628 0.1296 0.5732; neighbours 1 Mg at 2.10 Å, 2 Nb at 2.18–2.20 Å
F ×1 at 0.3960 0.0295 0.0645; neighbours 1 Mg at 1.97 Å, 2 Nb at 2.18–2.38 Å
Volume 115.5 Å³ per formula unit, formation energy -2452 kJ/mol

### Na18Mg20Nb4Si3S33O144
Space group P1 (No. 1), 222 atoms in the conventional cell
Cell: a = 8.608 Å, b = 14.939 Å, c = 22.017 Å, α = 90.36 °, β = 90.00 °, γ = 90.26 °
Na: neighbours 5 to 8 O at 2.22–3.05 Å
Mg: neighbours 6 O at 1.87–2.38 Å
Nb: neighbours 6 O at 1.78–2.09 Å
Si: neighbours 4 O at 1.55–1.80 Å
S: neighbours 4 O at 1.43–1.56 Å
O: neighbours 0 to 1 S at 1.43–1.56 Å, 0 to 1 Mg at 1.87–2.38 Å, 0 to 3 Na at 2.22–3.05 Å, 0 to 1 Nb at 1.78–2.09 Å, 0 to 1 Si at 1.55–1.80 Å
Volume 2831.1 Å³ per formula unit, formation energy -46965 kJ/mol